Crystal structure (computed, machine-learned potential, ±4 kJ/mol per atom)

U3NO23
Space group P1 (No. 1), 54 atoms in the conventional cell
Cell: a = 8.422 Å, b = 10.608 Å, c = 11.099 Å, α = 106.77 °, β = 93.14 °, γ = 94.07 °
U ×1 at 0.4842 0.8872 0.5882
U ×1 at 0.4991 0.1239 0.4292
U ×1 at 0.6480 0.9842 0.9039
U ×1 at 0.3524 0.0165 0.1117
U ×1 at 0.7540 0.6529 0.6145
U ×1 at 0.1941 0.3350 0.4031
N ×1 at 0.8497 0.7347 0.9469
N ×1 at 0.1735 0.2660 0.0126
O ×1 at 0.6370 0.9980 0.5410
O ×1 at 0.3454 0.0186 0.4795
O ×1 at 0.3204 0.7817 0.6087
O ×1 at 0.6625 0.2241 0.4005
O ×1 at 0.8056 0.0982 0.8868
O ×1 at 0.1905 0.9062 0.1261
O ×1 at 0.4910 0.8777 0.9526
O ×1 at 0.5125 0.1244 0.0700
O ×1 at 0.9263 0.7675 0.6275
O ×1 at 0.0926 0.2095 0.4572
O ×1 at 0.5892 0.5636 0.6599
O ×1 at 0.2296 0.4028 0.2736
O ×1 at 0.6575 0.8326 0.7220
O ×1 at 0.3144 0.1668 0.2899
O ×1 at 0.0694 0.0483 0.6624
O ×1 at 0.9209 0.9281 0.3457
O ×1 at 0.6126 0.7104 0.4865
O ×1 at 0.3728 0.3176 0.5160
O ×1 at 0.1606 0.7948 0.8340
O ×1 at 0.9161 0.2355 0.2267
O ×1 at 0.2007 0.7237 0.3227
O ×1 at 0.8274 0.2538 0.6668
O ×1 at 0.5280 0.6725 0.2003
O ×1 at 0.5086 0.3240 0.7713
O ×1 at 0.4850 0.0229 0.7710
O ×1 at 0.5042 0.9832 0.2512
O ×1 at 0.8630 0.1214 0.1889
O ×1 at 0.1731 0.9137 0.8609
O ×1 at 0.7824 0.4867 0.5082
O ×1 at 0.1235 0.4997 0.4726
O ×1 at 0.2257 0.5178 0.7492
O ×1 at 0.8187 0.5001 0.2119
O ×1 at 0.8418 0.8592 0.9568
O ×1 at 0.1497 0.1612 0.0372
O ×1 at 0.8486 0.6559 0.8379
O ×1 at 0.0639 0.3337 0.9984
O ×1 at 0.8622 0.6995 0.0405
O ×1 at 0.3069 0.3148 0.9992
O ×1 at 0.5938 0.3532 0.8680
O ×1 at 0.4878 0.6569 0.0906
O ×1 at 0.9056 0.3569 0.7184
O ×1 at 0.1507 0.6576 0.2180
O ×1 at 0.1464 0.1458 0.7298
O ×1 at 0.8573 0.8223 0.3449
O ×1 at 0.2525 0.5314 0.8603
O ×1 at 0.7105 0.4255 0.1484
Volume 472.1 Å³ per formula unit, formation energy -3198 kJ/mol